Crystal structures (computed, machine-learned potential, ±1.2 kcal/mol per atom)

### Na2CuGaF7
Space group C2/c (No. 15), 88 atoms in the conventional cell
Cell: a = 12.220 Å, b = 7.283 Å, c = 12.765 Å, β = 109.65 °
Na ×8 at 0.2485 0.0403 0.7536; neighbours 8 F at 2.28–2.90 Å
Na ×4 at 0.5000 0.7781 0.7500; neighbours 8 F at 2.39–2.83 Å
Na ×4 at 0.5000 0.0000 0.5000; neighbours 8 F at 2.13–2.78 Å
Ga ×4 at 0.0000 0.2551 0.2500; neighbours 6 F at 1.87–1.89 Å
Ga ×4 at 0.7500 0.7500 0.0000; neighbours 6 F at 1.86–1.91 Å
Cu ×4 at 0.0000 0.0000 0.0000; neighbours 6 F at 1.91–2.19 Å
Cu ×4 at 0.2500 0.2500 0.5000; neighbours 6 F at 1.91–2.15 Å
F ×8 at 0.0512 0.9319 0.6772; neighbours 1 Ga at 1.87 Å, 1 Cu at 2.19 Å, 2 Na at 2.41–2.83 Å
F ×8 at 0.6240 0.6735 0.5475; neighbours 2 Cu at 1.91 Å, 2 Na at 2.74–2.78 Å
F ×8 at 0.2102 0.6927 0.3459; neighbours 1 Ga at 1.91 Å, 3 Na at 2.28–2.46 Å
F ×8 at 0.3438 0.2382 0.6533; neighbours 1 Ga at 1.89 Å, 1 Cu at 1.91 Å, 2 Na at 2.46–2.90 Å
F ×8 at 0.4088 0.6867 0.5375; neighbours 1 Ga at 1.89 Å, 1 Cu at 1.92 Å, 2 Na at 2.65 Å
F ×8 at 0.2951 0.9778 0.4627; neighbours 1 Ga at 1.86 Å, 1 Cu at 2.15 Å, 2 Na at 2.39–2.54 Å
F ×8 at 0.0451 0.4444 0.1730; neighbours 1 Ga at 1.88 Å, 3 Na at 2.13–2.39 Å
Volume 133.7 Å³ per formula unit, formation energy -689 kcal/mol

### Rb2CuGaF6
Space group Fm-3m (No. 225), 40 atoms in the conventional cell
Cell: a = 8.302 Å
Rb ×8 at 0.2500 0.7500 0.2500; neighbours 12 F at 2.94 Å
Ga ×4 at 0.0000 0.5000 0.5000; neighbours 6 F at 1.89 Å
Cu ×4 at 0.0000 0.0000 0.5000; neighbours 6 F at 2.26 Å
F ×24 at 0.2278 0.5000 0.5000; neighbours 1 Ga at 1.89 Å, 1 Cu at 2.26 Å, 4 Rb at 2.94 Å
Volume 143.1 Å³ per formula unit, formation energy -626 kcal/mol

### NaCu2GdF8
Space group I422 (No. 97), 24 atoms in the conventional cell
Cell: a = 5.366 Å, c = 10.325 Å
Na ×2 at 0.5000 0.5000 0.0000; neighbours 8 F at 2.39 Å
Gd ×2 at 0.0000 0.0000 0.0000; neighbours 8 F at 2.29 Å
Cu ×4 at 0.0000 0.5000 0.2500; neighbours 4 F at 1.89 Å
F ×16 at 0.1717 0.3123 0.1228; neighbours 1 Cu at 1.89 Å, 1 Gd at 2.29 Å, 1 Na at 2.39 Å
Volume 148.7 Å³ per formula unit, formation energy -808 kcal/mol

### KCu2H3P2O8F2
Space group Cm (No. 8), 36 atoms in the conventional cell
Cell: a = 9.093 Å, b = 6.337 Å, c = 7.709 Å, β = 118.24 °
K ×2 at 0.9968 0.0000 0.9990; neighbours 6 O at 2.73 Å, 2 F at 2.84 Å
Cu ×4 at 0.2507 0.2550 0.4956; neighbours 6 O at 1.95–2.37 Å
P ×2 at 0.9309 0.5000 0.2373; neighbours 3 O at 1.50 Å, 1 F at 1.60 Å
P ×2 at 0.5645 0.0000 0.7616; neighbours 3 O at 1.50 Å, 1 F at 1.59 Å
H ×2 at 0.0265 0.0000 0.5130; neighbours 1 O at 1.04 Å
H ×2 at 0.2993 0.5000 0.2873; neighbours 1 O at 0.96 Å
H ×2 at 0.2017 0.0000 0.7148; neighbours 1 O at 0.97 Å
O ×2 at 0.3097 0.0000 0.3181; neighbours 1 P at 1.50 Å, 2 Cu at 2.34 Å, 1 K at 2.74 Å
O ×2 at 0.1847 0.5000 0.6798; neighbours 1 P at 1.50 Å, 2 Cu at 2.37 Å, 1 K at 2.74 Å
O ×4 at 0.0303 0.2991 0.2704; neighbours 1 P at 1.51 Å, 1 Cu at 1.95 Å, 1 K at 2.73 Å
O ×4 at 0.4645 0.2006 0.7287; neighbours 1 P at 1.51 Å, 1 Cu at 1.96 Å, 1 K at 2.73 Å
O ×2 at 0.1561 0.0000 0.5731; neighbours 2 H at 0.97–1.04 Å, 2 Cu at 2.05 Å
O ×2 at 0.3440 0.5000 0.4285; neighbours 1 H at 0.96 Å, 2 Cu at 1.95 Å
F ×2 at 0.8124 0.5000 0.0045; neighbours 1 P at 1.60 Å, 1 K at 2.85 Å
F ×2 at 0.6824 0.0000 0.9936; neighbours 1 P at 1.59 Å, 1 K at 2.84 Å
Volume 195.7 Å³ per formula unit, formation energy -802 kcal/mol

### CuH20N6OF2
Space group P3_221 (No. 154), 90 atoms in the conventional cell
Cell: a = 6.570 Å, c = 17.944 Å
Cu ×3 at 0.4630 0.0000 0.1667; neighbours 6 N at 2.03–2.52 Å
H ×6 at 0.4354 0.6310 0.1055; neighbours 1 N at 1.02 Å
H ×6 at 0.6612 0.7455 0.1631; neighbours 1 N at 1.02 Å
H ×6 at 0.6876 0.8564 0.0785; neighbours 1 N at 1.02 Å
H ×6 at 0.0124 0.7491 0.1687; neighbours 1 N at 1.02 Å
H ×6 at 0.1134 0.6253 0.1114; neighbours 1 N at 1.02 Å
H ×6 at 0.0913 0.8527 0.0831; neighbours 1 N at 1.02 Å
H ×6 at 0.5318 0.2146 0.0050; neighbours 1 N at 1.02 Å
H ×6 at 0.7855 0.2953 0.0463; neighbours 1 N at 1.02 Å
H ×6 at 0.6344 0.4214 0.0678; neighbours 1 N at 1.01 Å
H ×6 at 0.0563 0.1419 0.0339; neighbours 1 O at 0.99 Å
N ×6 at 0.5769 0.7851 0.1226; neighbours 3 H at 1.02 Å, 1 Cu at 2.06 Å
N ×6 at 0.1327 0.7831 0.1275; neighbours 3 H at 1.02 Å, 1 Cu at 2.03 Å
N ×6 at 0.6193 0.2644 0.0545; neighbours 3 H at 1.01 Å, 1 Cu at 2.52 Å
O ×3 at 0.0068 0.0068 0.0000; neighbours 2 H at 0.99 Å
F ×6 at 0.1269 0.3554 0.0908
Volume 223.6 Å³ per formula unit, formation energy -416 kcal/mol

### CuH12N2O2F4
Space group P2_1/c (No. 14), 168 atoms in the conventional cell
Cell: a = 6.705 Å, b = 6.735 Å, c = 30.773 Å, β = 100.60 °
Cu ×4 at 0.6957 0.9432 0.3126; neighbours 4 F at 1.92 Å, 2 O at 2.30 Å
Cu ×4 at 0.2966 0.2543 0.4373; neighbours 4 F at 1.91–1.94 Å, 2 O at 2.30 Å
H ×4 at 0.6513 0.9805 0.4047; neighbours 1 O at 0.97 Å
H ×4 at 0.8826 0.9925 0.4071; neighbours 1 O at 0.98 Å
H ×4 at 0.6011 0.8156 0.2203; neighbours 1 O at 0.97 Å
H ×4 at 0.5856 0.0439 0.2190; neighbours 1 O at 0.98 Å
H ×4 at 0.5781 0.8423 0.4694; neighbours 1 O at 0.97 Å
H ×4 at 0.5966 0.6136 0.4687; neighbours 1 O at 0.97 Å
H ×4 at 0.3189 0.2043 0.3451; neighbours 1 O at 0.97 Å
H ×4 at 0.0891 0.2226 0.3435; neighbours 1 O at 0.97 Å
H ×4 at 0.8652 0.3543 0.5228; neighbours 1 N at 1.04 Å
H ×4 at 0.8411 0.1083 0.5196; neighbours 1 N at 1.03 Å
H ×4 at 0.9511 0.2219 0.4824; neighbours 1 N at 1.03 Å
H ×4 at 0.7035 0.2556 0.4803; neighbours 1 N at 1.02 Å
H ×4 at 0.2618 0.0035 0.2705; neighbours 1 N at 1.03 Å
H ×4 at 0.1508 0.8525 0.2286; neighbours 1 N at 1.03 Å
H ×4 at 0.1031 0.0957 0.2261; neighbours 1 N at 1.03 Å
H ×4 at 0.0140 0.9523 0.2634; neighbours 1 N at 1.02 Å
H ×4 at 0.6669 0.4188 0.3956; neighbours 1 N at 1.03 Å
H ×4 at 0.9102 0.4700 0.3957; neighbours 1 N at 1.03 Å
H ×4 at 0.7246 0.5696 0.3566; neighbours 1 N at 1.03 Å
H ×4 at 0.7816 0.3297 0.3546; neighbours 1 N at 1.03 Å
H ×4 at 0.1338 0.7747 0.3531; neighbours 1 N at 1.04 Å
H ×4 at 0.3784 0.7255 0.3543; neighbours 1 N at 1.03 Å
H ×4 at 0.3147 0.8641 0.3950; neighbours 1 N at 1.03 Å
H ×4 at 0.2562 0.6233 0.3924; neighbours 1 N at 1.02 Å
N ×4 at 0.8397 0.2358 0.5010; neighbours 4 H at 1.02 Å
N ×4 at 0.1326 0.9760 0.2474; neighbours 4 H at 1.02 Å
N ×4 at 0.7714 0.4467 0.3754; neighbours 4 H at 1.03 Å
N ×4 at 0.2708 0.7472 0.3739; neighbours 4 H at 1.02 Å
O ×4 at 0.7580 0.9443 0.3887; neighbours 2 H at 0.97 Å, 1 Cu at 2.30 Å
O ×4 at 0.6527 0.9344 0.2366; neighbours 2 H at 0.97 Å, 1 Cu at 2.30 Å
O ×4 at 0.3600 0.2700 0.5132; neighbours 2 H at 0.97 Å, 1 Cu at 2.30 Å
O ×4 at 0.2195 0.2599 0.3611; neighbours 2 H at 0.97 Å, 1 Cu at 2.31 Å
F ×4 at 0.9330 0.7817 0.3119; neighbours 1 Cu at 1.93 Å
F ×4 at 0.4556 0.1025 0.3099; neighbours 1 Cu at 1.92 Å
F ×4 at 0.8566 0.1804 0.3113; neighbours 1 Cu at 1.93 Å
F ×4 at 0.5379 0.7075 0.3170; neighbours 1 Cu at 1.93 Å
F ×4 at 0.1243 0.4869 0.4349; neighbours 1 Cu at 1.94 Å
F ×4 at 0.4644 0.0214 0.4357; neighbours 1 Cu at 1.94 Å
F ×4 at 0.5293 0.4165 0.4353; neighbours 1 Cu at 1.92 Å
F ×4 at 0.0756 0.0838 0.4435; neighbours 1 Cu at 1.91 Å
Volume 170.7 Å³ per formula unit, formation energy -543 kcal/mol